RCoC2, R = La, Ce, Pr, Nd and Sm, space group Cc (No. 9) (computed, ±0.05 eV per atom)

| compound | a (Å) | b (Å) | c (Å) | β (°) | volume per formula unit (Å³) | R–C distance (Å) | formation energy from the elements (eV per formula unit) |
| --- | --- | --- | --- | --- | --- | --- | --- |
| LaCoC2 | 5.449 | 5.448 | 7.471 | 102.2 | 54.2 | 2.76 | -1.31 |
| CeCoC2 | 5.367 | 5.366 | 7.423 | 101.8 | 52.3 | 2.72 | -1.53 |
| PrCoC2 | 5.344 | 5.343 | 7.407 | 101.7 | 51.8 | 2.71 | -1.43 |
| NdCoC2 | 5.315 | 5.314 | 7.391 | 101.5 | 51.1 | 2.69 | -1.45 |
| SmCoC2 | 5.261 | 5.261 | 7.361 | 101.2 | 50.0 | 2.66 | -1.50 |


Polymorphs of Mg6CoCO8 (±10 kJ/mol)

1) Amm2, 151.6 Å³ per formula unit, energy above the lowest 5.9 kJ/mol; a = 8.870 Å, b = 5.868 Å, c = 5.827 Å
   Mg: 6 O at 2.07–2.36 Å
   Co: 6 O at 2.04–2.07 Å
   C: 2 O at 1.35 Å
   O: 0 to 2 Co at 2.04–2.07 Å, 4 to 6 Mg at 2.07–2.36 Å, 0 to 1 C at 1.35 Å

2) Amm2, 150.7 Å³ per formula unit, energy above the lowest 0.0 kJ/mol; a = 8.924 Å, b = 5.849 Å, c = 5.776 Å
   Mg: 6 O at 2.02–2.39 Å
   Co: 6 O at 2.06–2.26 Å
   C: 2 O at 1.34 Å
   O: 2 to 6 Mg at 2.02–2.39 Å, 0 to 2 Co at 2.06–2.26 Å, 0 to 1 C at 1.34 Å


Polymorphs of CoC2N3 (±7 meV/atom)

a) P3_121, 64.7 Å³ per formula unit, relative energy 0 meV/atom; a = 3.249 Å, c = 21.222 Å
   Co (0.000, 0.460, 0.667): 6 N at 1.95–2.59 Å
   C (0.092, 0.339, 0.219): 2 N at 1.18–1.29 Å
   N (0.000, 0.107, 0.167): 2 C at 1.29 Å
   N (0.171, 0.493, 0.271): 1 C at 1.18 Å, 3 Co at 1.95–2.59 Å
b) C2/c, 79.4 Å³ per formula unit, relative energy 39 meV/atom; a = 10.634 Å, b = 11.071 Å, c = 5.402 Å, β = 92.9 °
   Co (0.500, 0.531, 0.250): 4 N at 1.95–2.06 Å
   Co (0.500, 0.020, 0.250): 2 C at 1.91 Å, 4 N at 2.01–2.12 Å
   C (0.635, 0.316, 0.140): 2 N at 1.20–1.24 Å
   C (0.621, 0.139, 0.358): 2 N at 1.22–1.36 Å, 1 Co at 1.91 Å
   N (0.592, 0.405, 0.042): 1 C at 1.20 Å, 2 Co at 1.95–2.06 Å
   N (0.686, 0.230, 0.256): 2 C at 1.24–1.36 Å
   N (0.612, 0.086, 0.556): 1 C at 1.22 Å, 2 Co at 2.01–2.12 Å


Crystal structure (±3 kJ/mol per atom)

Li2CoC2O6
Space group P2_1/c (No. 14), 44 atoms in the conventional cell
Cell: a = 7.171 Å, b = 9.184 Å, c = 8.517 Å, β = 118.77 °
Li ×4 at 0.7019 0.3640 0.9489
Li ×4 at 0.7633 0.8634 0.6507
Co ×4 at 0.5138 0.8698 0.9359
C ×4 at 0.4237 0.5909 0.7525
C ×4 at 0.1107 0.0360 0.7471
O ×4 at 0.4917 0.6524 0.9058
O ×4 at 0.6216 0.1638 0.8878
O ×4 at 0.5928 0.9500 0.7547
O ×4 at 0.2079 0.1489 0.8444
O ×4 at 0.2183 0.9219 0.7533
O ×4 at 0.0883 0.5366 0.8521
Volume 122.9 Å³ per formula unit, formation energy −1870 kJ/mol


Polymorphs of Na5LiCo2C2P2O14 (±7 meV/atom)

1) P1, 289.9 Å³ per formula unit, energy above the lowest 1 meV/atom
   Na: 6 to 7 O at 2.25–2.78 Å
   Li: 4 O at 2.05–2.22 Å
   Co: 6 O at 2.03–2.29 Å
   P: 4 O at 1.53–1.55 Å
   C: 3 O at 1.28 Å
   O: 0 to 1 C at 1.28 Å, 0 to 1 Li at 2.05–2.22 Å, 1 to 4 Na at 2.25–2.78 Å, 0 to 1 Co at 2.03–2.29 Å, 0 to 1 P at 1.53–1.55 Å

2) Pm, 292.7 Å³ per formula unit, energy above the lowest 0 meV/atom
   Na: 6 to 7 O at 2.23–2.89 Å
   Li: 4 O at 1.98–2.16 Å
   Co: 5 to 6 O at 2.03–2.20 Å
   P: 4 O at 1.52–1.55 Å
   C: 3 O at 1.28–1.29 Å
   O: 0 to 1 C at 1.28–1.29 Å, 0 to 1 Li at 1.98–2.16 Å, 2 to 4 Na at 2.23–2.89 Å, 0 to 1 Co at 2.03–2.20 Å, 0 to 1 P at 1.52–1.55 Å


Polymorphs of CoCO3 (±3 kJ/mol)

1) R-3c, 46.1 Å³ per formula unit, relative energy 0.0 kJ/mol
   Co: 6 O at 2.10 Å
   C: 3 O at 1.28 Å
   O: 1 C at 1.28 Å, 2 Co at 2.10 Å

2) C2/c, 48.0 Å³ per formula unit, relative energy 57.0 kJ/mol
   Co: 6 O at 2.10–2.24 Å
   C: 3 O at 1.27–1.29 Å
   O: 1 C at 1.27 Å, 2 Co at 2.10–2.24 Å
   O: 1 C at 1.29 Å, 2 Co at 2.10 Å


Polymorphs of Li3Co2C4O12 (±3 kcal/mol)

1) P1, 232.6 Å³ per formula unit, relative energy 0.2 kcal/mol; a = 6.168 Å, b = 8.472 Å, c = 9.560 Å, α = 106.2 °, β = 99.3 °, γ = 97.5 °
   Li: 4 to 5 O at 1.87–2.35 Å
   Co: 5 to 6 O at 1.85–2.25 Å
   C: 3 O at 1.25–1.31 Å
   O: 1 C at 1.25–1.31 Å, 0 to 2 Li at 1.87–2.35 Å, 0 to 1 Co at 1.85–2.25 Å

2) P2_1, 252.5 Å³ per formula unit, relative energy 7.1 kcal/mol; a = 7.415 Å, b = 9.422 Å, c = 7.551 Å, β = 106.8 °
   Li: 4 O at 1.84–2.05 Å
   Co: 5 to 6 O at 1.92–2.19 Å
   C: 3 O at 1.24–1.33 Å
   O: 1 C at 1.24–1.33 Å, 0 to 2 Co at 1.92–2.19 Å, 0 to 2 Li at 1.84–2.05 Å

3) P1, 232.8 Å³ per formula unit, relative energy 0.0 kcal/mol; a = 5.260 Å, b = 6.085 Å, c = 16.000 Å, α = 88.6 °, β = 88.9 °, γ = 65.4 °
   Li: 4 to 5 O at 1.87–2.23 Å
   Co: 5 to 6 O at 1.84–2.25 Å
   C: 3 O at 1.25–1.31 Å
   O: 1 C at 1.25–1.31 Å, 0 to 2 Li at 1.87–2.23 Å, 0 to 1 Co at 1.84–2.25 Å


Crystal structure (±5 kJ/mol per atom)

CoH9C3N6
Space group R-3 (No. 148), 114 atoms in the conventional cell
Cell: a = 10.840 Å, c = 10.635 Å
Co ×3 at 0.6667 0.3333 0.8333; neighbours 6 N at 1.96 Å
Co ×3 at 0.6667 0.3333 0.3333; neighbours 6 C at 1.88 Å
H ×18 at 0.6551 0.1024 0.9008; neighbours 1 N at 1.02 Å
H ×18 at 0.6398 0.1824 0.0242; neighbours 1 N at 1.02 Å
H ×18 at 0.7963 0.2363 0.9637; neighbours 1 N at 1.02 Å
C ×18 at 0.1506 0.0181 0.8986; neighbours 1 N at 1.17 Å, 1 Co at 1.88 Å
N ×18 at 0.5081 0.3073 0.9410; neighbours 3 H at 1.02 Å, 1 Co at 1.96 Å
N ×18 at 0.3644 0.4547 0.8329; neighbours 1 C at 1.17 Å
Volume 180.4 Å³ per formula unit, formation energy -251 kJ/mol